Mixtures of solids and their lowest-energy products at 0 K (computed)

SbI3 + BiI3: no products of lower energy found
Er2Te3 + 3 Eu ⟶ 2 Er + 3 EuTe   -86 ± 7 kcal/mol
WSe2 + 2 In ⟶ W + 2 InSe   -14 ± 4 kcal/mol
HfO2 + Ta: no products of lower energy found
RbBr + CuBr2: no products of lower energy found
CoO + Dy2O3: no products of lower energy found